Relaxed crystal structures (calculated, from a machine-learned potential, ±5 kJ/mol per atom)

Li4Co2Ni3O10
Space group P1 (No. 1), 19 atoms in the conventional cell
Cell: a = 4.887 Å, b = 4.958 Å, c = 7.413 Å, α = 102.99 °, β = 108.55 °, γ = 99.81 °
Li ×1 at 0.6968 0.6042 0.2203; neighbours 6 O at 1.95–2.20 Å
Li ×1 at 0.0933 0.7711 0.5912; neighbours 6 O at 1.97–2.23 Å
Li ×1 at 0.9251 0.2325 0.4160; neighbours 6 O at 2.00–2.21 Å
Li ×1 at 0.3000 0.3940 0.7760; neighbours 6 O at 1.96–2.21 Å
Co ×1 at 0.3013 0.8961 0.3072; neighbours 6 O at 1.80–1.97 Å
Co ×1 at 0.6981 0.1009 0.6931; neighbours 6 O at 1.83–1.98 Å
Ni ×1 at 0.5002 0.0000 0.9999; neighbours 6 O at 1.88–2.07 Å
Ni ×1 at 0.1027 0.3023 0.1014; neighbours 6 O at 1.87–2.08 Å
Ni ×1 at 0.8971 0.6972 0.8974; neighbours 6 O at 1.86–2.08 Å
O ×1 at 0.9129 0.9381 0.1444; neighbours 3 Ni at 1.92–2.07 Å, 1 Co at 1.97 Å, 2 Li at 2.09–2.18 Å
O ×1 at 0.6732 0.8902 0.4495; neighbours 2 Co at 1.80–1.83 Å, 3 Li at 2.00–2.23 Å
O ×1 at 0.2894 0.6739 0.0501; neighbours 3 Ni at 1.93–2.08 Å, 1 Co at 1.95 Å, 2 Li at 2.12–2.21 Å
O ×1 at 0.5324 0.7779 0.7703; neighbours 2 Ni at 1.88 Å, 1 Co at 1.95 Å, 2 Li at 2.06–2.12 Å
O ×1 at 0.1005 0.5604 0.3271; neighbours 1 Co at 1.84 Å, 1 Ni at 1.87 Å, 3 Li at 1.95–2.04 Å
O ×1 at 0.8961 0.4442 0.6703; neighbours 1 Ni at 1.86 Å, 1 Co at 1.88 Å, 3 Li at 1.96–2.04 Å
O ×1 at 0.4663 0.2221 0.2299; neighbours 2 Ni at 1.88 Å, 1 Co at 1.96 Å, 2 Li at 2.06–2.21 Å
O ×1 at 0.7142 0.3244 0.9494; neighbours 3 Ni at 1.91–2.08 Å, 1 Co at 1.94 Å, 2 Li at 2.16–2.20 Å
O ×1 at 0.3108 0.1088 0.5493; neighbours 2 Co at 1.85–1.87 Å, 3 Li at 1.96–2.09 Å
O ×1 at 0.0898 0.0616 0.8571; neighbours 3 Ni at 1.91–2.06 Å, 1 Co at 1.98 Å, 2 Li at 2.10–2.17 Å
Volume 160.2 Å³ per formula unit, formation energy -2660 kJ/mol

---

Cu2H3NO6
Space group P2_1 (No. 4), 24 atoms in the conventional cell
Cell: a = 5.373 Å, b = 5.642 Å, c = 8.380 Å, β = 106.61 °
Cu ×2 at 0.5003 0.2571 0.4961; neighbours 4 O at 1.81–1.83 Å
Cu ×2 at 0.0005 0.5054 0.4956; neighbours 4 O at 1.85 Å
H ×2 at 0.4066 0.9630 0.9606; neighbours 1 O at 0.97 Å
H ×2 at 0.8121 0.7801 0.1292; neighbours 1 N at 1.07 Å
H ×2 at 0.4845 0.5628 0.1778; neighbours 1 O at 0.98 Å
N ×2 at 0.9818 0.8695 0.1191; neighbours 1 H at 1.07 Å, 2 O at 1.21–1.23 Å
O ×2 at 0.3655 0.5103 0.3690; neighbours 2 Cu at 1.81 Å
O ×2 at 0.7784 0.2543 0.4106; neighbours 3 Cu at 1.83–1.86 Å
O ×2 at 0.2223 0.2569 0.5812; neighbours 3 Cu at 1.83–1.85 Å
O ×2 at 0.1289 0.9634 0.2437; neighbours 1 N at 1.23 Å
O ×2 at 0.0179 0.8687 0.9828; neighbours 1 N at 1.21 Å
O ×2 at 0.5399 0.6088 0.0808; neighbours 2 H at 0.97 Å
Volume 121.7 Å³ per formula unit, formation energy -654 kJ/mol

---

LuH3O3
Space group P6_3/m (No. 176), 14 atoms in the conventional cell
Cell: a = 6.185 Å, c = 3.432 Å
Lu ×2 at 0.6667 0.3333 0.7500; neighbours 9 O at 2.35–2.42 Å
H ×6 at 0.8599 0.7234 0.2500; neighbours 1 O at 0.96 Å
O ×6 at 0.9141 0.6024 0.2500; neighbours 1 H at 0.96 Å, 3 Lu at 2.35–2.42 Å
Volume 56.9 Å³ per formula unit, formation energy -1458 kJ/mol

---

LiScIn2
Space group P4/mmm (No. 123), 4 atoms in the conventional cell
Cell: a = 4.880 Å, c = 3.464 Å
Li ×1 at 0.0000 0.0000 0.0000; neighbours 8 In at 2.99 Å, 4 Sc at 3.45 Å
Sc ×1 at 0.5000 0.5000 0.0000; neighbours 8 In at 2.99 Å, 4 Li at 3.45 Å, 2 Sc at 3.46 Å
In ×2 at 0.0000 0.5000 0.5000; neighbours 4 Sc at 2.99 Å, 4 Li at 2.99 Å, 6 In at 3.45 Å
Volume 82.5 Å³ per formula unit, formation energy -167 kJ/mol

---

NaZnIn3S6O24
Space group P3 (No. 143), 105 atoms in the conventional cell
Cell: a = 8.409 Å, c = 22.969 Å
Na ×1 at 0.0000 0.0000 0.9948; neighbours 6 O at 2.46–2.59 Å
Na ×1 at 0.6667 0.3333 0.8429; neighbours 6 O at 2.52–2.57 Å
Na ×1 at 0.6667 0.3333 0.3333; neighbours 6 O at 2.56–2.60 Å
Zn ×1 at 0.0000 0.0000 0.3454; neighbours 6 O at 2.05–2.07 Å
Zn ×1 at 0.0000 0.0000 0.8540; neighbours 6 O at 2.04–2.09 Å
Zn ×1 at 0.6667 0.3333 0.9843; neighbours 6 O at 2.05–2.09 Å
In ×1 at 0.0000 0.0000 0.6489; neighbours 6 O at 2.11 Å
In ×1 at 0.0000 0.0000 0.1462; neighbours 6 O at 2.10–2.15 Å
In ×1 at 0.6667 0.3333 0.6924; neighbours 6 O at 2.09–2.13 Å
In ×1 at 0.6667 0.3333 0.1836; neighbours 6 O at 2.09–2.15 Å
In ×1 at 0.6667 0.3333 0.4840; neighbours 6 O at 2.12–2.16 Å
In ×1 at 0.3333 0.6667 0.0155; neighbours 6 O at 2.10 Å
In ×1 at 0.3333 0.6667 0.5163; neighbours 6 O at 2.10 Å
In ×1 at 0.3333 0.6667 0.3176; neighbours 6 O at 2.10–2.13 Å
In ×1 at 0.3333 0.6667 0.8119; neighbours 6 O at 2.12 Å
S ×3 at 0.2941 0.0046 0.2500; neighbours 4 O at 1.45–1.49 Å
S ×3 at 0.2960 0.2926 0.7542; neighbours 4 O at 1.45–1.49 Å
S ×3 at 0.9643 0.3403 0.5864; neighbours 4 O at 1.46–1.47 Å
S ×3 at 0.9553 0.6298 0.0796; neighbours 4 O at 1.45–1.48 Å
S ×3 at 0.6347 0.6681 0.9165; neighbours 4 O at 1.46 Å
S ×3 at 0.6305 0.9654 0.4134; neighbours 4 O at 1.44–1.49 Å
O ×3 at 0.2306 0.0850 0.2936; neighbours 1 S at 1.45 Å, 1 Zn at 2.07 Å
O ×3 at 0.2215 0.1810 0.8059; neighbours 1 S at 1.45 Å, 1 Zn at 2.04 Å
O ×3 at 0.8131 0.0369 0.7003; neighbours 1 S at 1.47 Å, 1 In at 2.11 Å
O ×3 at 0.7817 0.7886 0.1926; neighbours 1 S at 1.47 Å, 1 In at 2.10 Å
O ×3 at 0.8779 0.3493 0.6404; neighbours 1 S at 1.46 Å, 1 In at 2.09 Å
O ×3 at 0.8754 0.5510 0.1366; neighbours 1 S at 1.47 Å, 1 In at 2.09 Å
O ×3 at 0.4359 0.2536 0.0338; neighbours 1 S at 1.45 Å, 1 Zn at 2.05 Å
O ×3 at 0.4382 0.1679 0.5379; neighbours 1 S at 1.47 Å, 1 In at 2.12 Å
O ×3 at 0.5658 0.7361 0.9639; neighbours 1 S at 1.48 Å, 1 In at 2.10 Å
O ×3 at 0.5541 0.8752 0.4694; neighbours 1 S at 1.47 Å, 1 In at 2.10 Å
O ×3 at 0.0943 0.5759 0.3698; neighbours 1 S at 1.48 Å, 1 In at 2.13 Å
O ×3 at 0.1207 0.4535 0.8610; neighbours 1 S at 1.47 Å, 1 In at 2.12 Å
O ×3 at 0.0741 0.8450 0.3951; neighbours 1 S at 1.44 Å, 1 Zn at 2.05 Å
O ×3 at 0.9625 0.1676 0.9131; neighbours 1 S at 1.46 Å, 1 Zn at 2.09 Å, 1 Na at 2.46 Å
O ×3 at 0.0385 0.2165 0.5934; neighbours 1 S at 1.47 Å, 1 In at 2.11 Å
O ×3 at 0.0375 0.8320 0.0835; neighbours 1 S at 1.48 Å, 1 In at 2.15 Å, 1 Na at 2.59 Å
O ×3 at 0.6336 0.1316 0.7548; neighbours 1 S at 1.49 Å, 1 In at 2.13 Å, 1 Na at 2.57 Å
O ×3 at 0.6274 0.5034 0.2449; neighbours 1 S at 1.49 Å, 1 In at 2.15 Å, 1 Na at 2.60 Å
O ×3 at 0.5948 0.4799 0.9269; neighbours 1 S at 1.46 Å, 1 Zn at 2.09 Å, 1 Na at 2.52 Å
O ×3 at 0.7053 0.1660 0.4207; neighbours 1 S at 1.49 Å, 1 In at 2.16 Å, 1 Na at 2.56 Å
O ×3 at 0.4145 0.5147 0.0683; neighbours 1 S at 1.46 Å, 1 In at 2.11 Å
O ×3 at 0.4125 0.8868 0.5743; neighbours 1 S at 1.46 Å, 1 In at 2.10 Å
O ×3 at 0.2509 0.8180 0.2653; neighbours 1 S at 1.47 Å, 1 In at 2.10 Å
O ×3 at 0.2613 0.4469 0.7528; neighbours 1 S at 1.47 Å, 1 In at 2.12 Å
Volume 468.8 Å³ per formula unit, formation energy -5870 kJ/mol

---

Ti2IrCu
Space group Fm-3m (No. 225), 16 atoms in the conventional cell
Cell: a = 6.161 Å
Ti ×8 at 0.2500 0.2500 0.7500; neighbours 4 Cu at 2.67 Å, 4 Ir at 2.67 Å, 6 Ti at 3.08 Å
Cu ×4 at 0.5000 0.5000 0.5000; neighbours 8 Ti at 2.67 Å, 6 Ir at 3.08 Å
Ir ×4 at 0.0000 0.0000 0.0000; neighbours 8 Ti at 2.67 Å, 6 Cu at 3.08 Å
Volume 58.5 Å³ per formula unit, formation energy -185 kJ/mol

---

Relaxed crystal structures (±0.7 kcal/mol per atom)

### MgP2O10
Space group P1 (No. 1), 13 atoms in the conventional cell
Cell: a = 4.975 Å, b = 6.498 Å, c = 7.263 Å, α = 101.41 °, β = 109.86 °, γ = 93.08 °
Mg ×1; neighbours 4 O at 1.92–2.06 Å
P ×1; neighbours 4 O at 1.49–1.63 Å, 1 P at 2.35 Å
P ×1; neighbours 4 O at 1.48–1.62 Å, 1 P at 2.35 Å
O ×1; neighbours 1 P at 1.49 Å, 1 Mg at 2.05 Å
O ×1; neighbours 1 O at 1.20 Å
O ×1; neighbours 1 P at 1.48 Å, 1 Mg at 1.92 Å
O ×1; neighbours 1 P at 1.48 Å, 1 Mg at 1.93 Å
O ×1; neighbours 1 O at 1.21 Å
O ×1; neighbours 1 O at 1.21 Å
O ×1; neighbours 1 P at 1.49 Å, 1 Mg at 2.06 Å
O ×1; neighbours 1 O at 1.20 Å
O ×1; neighbours 2 P at 1.62 Å
O ×1; neighbours 2 P at 1.62 Å
Volume 214.6 Å³ per formula unit, formation energy −513 kcal/mol

---

### La4In5S13
Space group Pbam (No. 55), 44 atoms in the conventional cell
Cell: a = 11.864 Å, b = 21.431 Å, c = 3.993 Å
La ×4; neighbours 8 S at 2.90–3.58 Å
La ×4; neighbours 8 S at 2.88–3.14 Å
In ×4; neighbours 5 S at 2.46–3.09 Å
In ×4; neighbours 6 S at 2.56–2.72 Å
In ×2; neighbours 6 S at 2.46–2.76 Å
S ×2; neighbours 4 In at 2.72 Å, 2 La at 3.58 Å
S ×4; neighbours 2 In at 2.50–2.56 Å, 2 La at 2.90 Å
S ×4; neighbours 3 In at 2.49–2.76 Å, 2 La at 3.14 Å
S ×4; neighbours 3 In at 2.46–2.61 Å, 1 La at 2.97 Å
S ×4; neighbours 2 In at 2.46 Å, 2 La at 3.02–3.08 Å
S ×4; neighbours 1 In at 2.66 Å, 4 La at 2.97 Å
S ×4; neighbours 4 La at 2.88–2.92 Å, 1 In at 3.09 Å
Volume 507.7 Å³ per formula unit, formation energy −770 kcal/mol